Crystal structures (calculated, ±0.05 eV/atom)

### LiH3CN2O
Space group P2_1/c (No. 14), 96 atoms in the conventional cell
Cell: a = 7.382 Å, b = 9.187 Å, c = 13.889 Å, β = 113.13 °
Li ×4 at 0.1046 0.5700 0.6369; neighbours 3 O at 1.87–1.95 Å, 1 N at 2.05 Å
Li ×4 at 0.1216 0.6409 0.4479; neighbours 2 O at 1.93–1.96 Å, 2 N at 2.04–2.07 Å
Li ×4 at 0.8071 0.6886 0.2725; neighbours 2 O at 1.94 Å, 2 N at 2.02–2.09 Å
H ×4 at 0.5603 0.7712 0.3625; neighbours 1 N at 1.01 Å
H ×4 at 0.5349 0.7763 0.4812; neighbours 1 N at 1.01 Å
H ×4 at 0.7184 0.6083 0.6008; neighbours 1 N at 1.02 Å
H ×4 at 0.0148 0.9112 0.6217; neighbours 1 N at 1.01 Å
H ×4 at 0.0668 0.0781 0.5850; neighbours 1 N at 1.01 Å
H ×4 at 0.8299 0.2619 0.7188; neighbours 1 N at 1.02 Å
H ×4 at 0.6942 0.0451 0.4614; neighbours 1 N at 1.01 Å
H ×4 at 0.4474 0.0488 0.3781; neighbours 1 N at 1.01 Å
H ×4 at 0.4955 0.3898 0.2833; neighbours 1 N at 1.02 Å
C ×4 at 0.7537 0.6426 0.4724; neighbours 1 O at 1.29 Å, 2 N at 1.32–1.37 Å
C ×4 at 0.8993 0.0848 0.6718; neighbours 1 O at 1.28 Å, 2 N at 1.32–1.37 Å
C ×4 at 0.6058 0.2297 0.3738; neighbours 1 O at 1.29 Å, 2 N at 1.32–1.37 Å
N ×4 at 0.6178 0.7520 0.4403; neighbours 2 H at 1.01 Å, 1 C at 1.37 Å
N ×4 at 0.8030 0.5741 0.5623; neighbours 1 H at 1.02 Å, 1 C at 1.32 Å, 2 Li at 2.05–2.07 Å
N ×4 at 0.9782 0.0174 0.6088; neighbours 2 H at 1.01 Å, 1 C at 1.37 Å
N ×4 at 0.9071 0.2284 0.6763; neighbours 1 H at 1.02 Å, 1 C at 1.32 Å, 2 Li at 2.04–2.09 Å
N ×4 at 0.5744 0.1032 0.4173; neighbours 2 H at 1.01 Å, 1 C at 1.37 Å
N ×4 at 0.4521 0.2917 0.3006; neighbours 1 H at 1.02 Å, 1 C at 1.32 Å, 1 Li at 2.02 Å
O ×4 at 0.8388 0.6137 0.4094; neighbours 1 C at 1.29 Å, 3 Li at 1.91–1.96 Å
O ×4 at 0.8184 0.0043 0.7188; neighbours 1 C at 1.28 Å, 2 Li at 1.94 Å
O ×4 at 0.7834 0.2791 0.4122; neighbours 1 C at 1.29 Å, 2 Li at 1.87–1.93 Å
Volume 72.2 Å³ per formula unit, formation energy −0.722 eV/atom

### Li2H12C3N6SO7
Space group C2/c (No. 15), 124 atoms in the conventional cell
Cell: a = 17.001 Å, b = 9.187 Å, c = 7.774 Å, β = 112.88 °
Li ×8 at 0.4298 0.8089 0.3332; neighbours 4 O at 1.89–1.96 Å
H ×8 at 0.1972 0.5508 0.4036; neighbours 1 N at 1.01 Å
H ×8 at 0.3089 0.5702 0.5119; neighbours 1 N at 1.01 Å
H ×8 at 0.1249 0.6562 0.1174; neighbours 1 N at 1.01 Å
H ×8 at 0.1810 0.7446 0.0059; neighbours 1 N at 1.01 Å
H ×8 at 0.1048 0.0261 0.1944; neighbours 1 N at 1.01 Å
H ×8 at 0.0519 0.8615 0.1875; neighbours 1 N at 1.01 Å
C ×8 at 0.2545 0.6695 0.2614; neighbours 1 O at 1.26 Å, 2 N at 1.34 Å
C ×4 at 0.5000 0.5431 0.2500; neighbours 1 O at 1.25 Å, 2 N at 1.35 Å
S ×4 at 0.0000 0.5818 0.2500; neighbours 4 O at 1.47 Å
N ×8 at 0.2533 0.5866 0.4023; neighbours 2 H at 1.01 Å, 1 C at 1.34 Å
N ×8 at 0.1792 0.7069 0.1267; neighbours 2 H at 1.01 Å, 1 C at 1.35 Å
N ×8 at 0.0640 0.9662 0.2316; neighbours 2 H at 1.01 Å, 1 C at 1.35 Å
O ×8 at 0.0059 0.6761 0.4079; neighbours 1 S at 1.47 Å, 1 Li at 1.89 Å
O ×8 at 0.4234 0.9895 0.1988; neighbours 1 S at 1.47 Å, 1 Li at 1.94 Å
O ×8 at 0.3236 0.7105 0.2542; neighbours 1 C at 1.26 Å, 1 Li at 1.90 Å
O ×4 at 0.5000 0.6793 0.2500; neighbours 1 C at 1.25 Å, 2 Li at 1.96 Å
Volume 279.7 Å³ per formula unit, formation energy −0.893 eV/atom

### LiH8C2NS2O5
Space group Pnna (No. 52), 152 atoms in the conventional cell
Cell: a = 10.721 Å, b = 13.112 Å, c = 10.434 Å
Li ×4 at 0.7389 0.2500 0.7500; neighbours 2 O at 1.95 Å, 2 N at 2.05 Å
Li ×4 at 0.7500 0.0000 0.7715; neighbours 6 O at 2.05–2.21 Å
H ×8 at 0.6293 0.3239 0.1742; neighbours 1 C at 1.09 Å
H ×8 at 0.4319 0.1301 0.7898; neighbours 1 C at 1.09 Å
H ×8 at 0.8621 0.3003 0.4199; neighbours 1 C at 1.09 Å
H ×8 at 0.5799 0.8642 0.7990; neighbours 1 O at 0.97 Å
H ×8 at 0.2533 0.3863 0.9111; neighbours 1 C at 1.09 Å
H ×8 at 0.6162 0.8752 0.6557; neighbours 1 O at 0.97 Å
H ×8 at 0.3792 0.0641 0.9309; neighbours 1 C at 1.09 Å
H ×8 at 0.8811 0.5425 0.1407; neighbours 1 C at 1.09 Å
C ×8 at 0.4188 0.3656 0.6069; neighbours 3 H at 1.09 Å, 1 S at 1.76 Å
C ×8 at 0.3465 0.8841 0.6070; neighbours 3 H at 1.09 Å, 1 S at 1.76 Å
S ×8 at 0.0777 0.3598 0.0390; neighbours 2 O at 1.44 Å, 1 N at 1.60 Å, 1 C at 1.76 Å
S ×8 at 0.9328 0.6487 0.5368; neighbours 2 O at 1.44 Å, 1 N at 1.60 Å, 1 C at 1.76 Å
N ×8 at 0.1264 0.2479 0.4092; neighbours 2 S at 1.60 Å, 1 Li at 2.05 Å
O ×8 at 0.1185 0.4350 0.1303; neighbours 1 S at 1.44 Å, 1 Li at 2.21 Å
O ×8 at 0.8555 0.9333 0.9175; neighbours 1 S at 1.44 Å, 1 Li at 2.09 Å
O ×8 at 0.5552 0.8586 0.4875; neighbours 1 S at 1.45 Å
O ×8 at 0.9494 0.6531 0.3991; neighbours 1 S at 1.45 Å
O ×8 at 0.6511 0.6318 0.7587; neighbours 2 H at 0.97 Å, 2 Li at 1.95–2.05 Å
Volume 183.3 Å³ per formula unit, formation energy −0.798 eV/atom

### LiH27Si3C9N2
Space group P-1 (No. 2), 168 atoms in the conventional cell
Cell: a = 8.647 Å, b = 9.377 Å, c = 21.555 Å, α = 93.63 °, β = 99.92 °, γ = 115.23 °
Li: neighbours 3 N at 1.90–2.08 Å
Si: neighbours 1 N at 1.70–1.76 Å, 3 C at 1.86–1.89 Å
H: neighbours 1 C at 1.09 Å
C: neighbours 3 H at 1.09 Å, 1 Si at 1.86–1.89 Å
N: neighbours 1 N at 1.50 Å, 1 to 2 Si at 1.70–1.76 Å, 1 to 2 Li at 1.90–2.08 Å
Volume 384.7 Å³ per formula unit, formation energy −0.234 eV/atom

### Li2H30Si3C10N4
Space group C2/c (No. 15), 392 atoms in the conventional cell
Cell: a = 18.644 Å, b = 14.546 Å, c = 13.907 Å, β = 102.53 °
Li ×8 at 0.4985 0.6544 0.3368; neighbours 3 N at 1.97–2.05 Å, 1 C at 2.47 Å
Li ×8 at 0.5605 0.7957 0.3551; neighbours 3 N at 1.96–2.14 Å
Si ×8 at 0.3904 0.7580 0.3007; neighbours 4 N at 1.69–1.78 Å
Si ×8 at 0.8671 0.0847 0.1635; neighbours 1 N at 1.69 Å, 3 C at 1.87–1.90 Å
Si ×8 at 0.4736 0.7955 0.5117; neighbours 1 N at 1.70 Å, 3 C at 1.88 Å
H ×8 at 0.2994 0.8029 0.1158; neighbours 1 C at 1.09 Å
H ×8 at 0.2663 0.8987 0.1707; neighbours 1 C at 1.10 Å
H ×8 at 0.3275 0.9159 0.0921; neighbours 1 C at 1.10 Å
H ×8 at 0.4453 0.9436 0.3379; neighbours 1 C at 1.09 Å
H ×8 at 0.4090 1.0000 0.2249; neighbours 1 C at 1.09 Å
H ×8 at 0.3523 0.9790 0.3090; neighbours 1 C at 1.10 Å
H ×8 at 0.7577 0.1523 0.0528; neighbours 1 C at 1.09 Å
H ×8 at 0.7410 0.0365 0.0785; neighbours 1 C at 1.09 Å
H ×8 at 0.7376 0.1230 0.1668; neighbours 1 C at 1.09 Å
H ×8 at 0.4060 0.6123 0.0025; neighbours 1 C at 1.09 Å
H ×8 at 0.4680 0.5341 0.0751; neighbours 1 C at 1.10 Å
H ×8 at 0.8814 0.9969 0.0161; neighbours 1 C at 1.09 Å
H ×8 at 0.9386 0.9679 0.2769; neighbours 1 C at 1.10 Å
H ×8 at 0.8492 0.9778 0.2988; neighbours 1 C at 1.09 Å
H ×8 at 0.8645 0.9168 0.1956; neighbours 1 C at 1.09 Å
H ×8 at 0.4835 0.6379 0.5837; neighbours 1 C at 1.09 Å
H ×8 at 0.4571 0.7175 0.6652; neighbours 1 C at 1.09 Å
H ×8 at 0.3921 0.6780 0.5617; neighbours 1 C at 1.09 Å
H ×8 at 0.4339 0.9604 0.5070; neighbours 1 C at 1.09 Å
H ×8 at 0.3580 0.8856 0.4977; neighbours 1 C at 1.09 Å
H ×8 at 0.4183 0.9035 0.6129; neighbours 1 C at 1.09 Å
H ×8 at 0.5916 0.8856 0.5322; neighbours 1 C at 1.09 Å
H ×8 at 0.5794 0.8432 0.6455; neighbours 1 C at 1.09 Å
H ×8 at 0.6096 0.7688 0.5632; neighbours 1 C at 1.10 Å
H ×8 at 0.2663 0.8687 0.3194; neighbours 1 C at 1.09 Å
H ×8 at 0.7005 0.2807 0.2825; neighbours 1 C at 1.10 Å
H ×8 at 0.2359 0.8024 0.4088; neighbours 1 C at 1.10 Å
H ×8 at 0.8423 0.1015 0.3824; neighbours 1 C at 1.09 Å
H ×8 at 0.7820 0.1526 0.4487; neighbours 1 C at 1.10 Å
H ×8 at 0.7476 0.1119 0.3280; neighbours 1 C at 1.10 Å
C ×8 at 0.3148 0.8702 0.1487; neighbours 3 H at 1.09 Å, 1 N at 1.46 Å
C ×8 at 0.3970 0.9504 0.2783; neighbours 3 H at 1.09 Å, 1 N at 1.46 Å
C ×8 at 0.7666 0.1002 0.1108; neighbours 3 H at 1.09 Å, 1 Si at 1.87 Å
C ×8 at 0.9102 0.0558 0.0553; neighbours 3 H at 1.09 Å, 1 Si at 1.90 Å, 1 Li at 2.47 Å
C ×8 at 0.8807 0.9775 0.2412; neighbours 3 H at 1.09 Å, 1 Si at 1.88 Å
C ×8 at 0.4495 0.6983 0.5876; neighbours 3 H at 1.09 Å, 1 Si at 1.88 Å
C ×8 at 0.4157 0.8959 0.5340; neighbours 3 H at 1.09 Å, 1 Si at 1.88 Å
C ×8 at 0.5722 0.8260 0.5674; neighbours 3 H at 1.09 Å, 1 Si at 1.89 Å
C ×8 at 0.2506 0.7996 0.3366; neighbours 3 H at 1.09 Å, 1 N at 1.44 Å
C ×8 at 0.7947 0.1464 0.3756; neighbours 3 H at 1.09 Å, 1 N at 1.44 Å
N ×8 at 0.3781 0.8615 0.2312; neighbours 2 C at 1.46 Å, 1 Si at 1.78 Å, 1 Li at 2.06 Å
N ×8 at 0.4116 0.6778 0.2208; neighbours 2 Si at 1.69–1.72 Å, 3 Li at 2.04–2.14 Å
N ×8 at 0.4669 0.7683 0.3915; neighbours 2 Si at 1.69 Å, 2 Li at 1.96 Å
N ×8 at 0.3096 0.7352 0.3377; neighbours 2 C at 1.44 Å, 1 Si at 1.73 Å
Volume 460.2 Å³ per formula unit, formation energy −0.293 eV/atom

### LiH19SiC6N4
Space group P2_1/c (No. 14), 248 atoms in the conventional cell
Cell: a = 11.292 Å, b = 8.762 Å, c = 23.283 Å, β = 112.08 °
Li: neighbours 4 N at 1.97–2.38 Å
Si: neighbours 4 N at 1.67–1.78 Å
H: neighbours 0 to 1 N at 1.01 Å, 0 to 1 C at 1.09–1.10 Å
C: neighbours 3 H at 1.09–1.10 Å, 1 N at 1.44–1.46 Å
N: neighbours 0 to 2 C at 1.44–1.46 Å, 1 Si at 1.67–1.78 Å, 0 to 3 Li at 1.97–2.38 Å, 0 to 1 H at 1.01 Å
Volume 266.8 Å³ per formula unit, formation energy −0.238 eV/atom

### Li2NiH8C2O10
Space group P2_1/c (No. 14), 46 atoms in the conventional cell
Cell: a = 5.792 Å, b = 5.648 Å, c = 12.167 Å, β = 109.09 °
Li ×4 at 0.2550 0.2503 0.3472; neighbours 4 O at 1.91–2.19 Å
Ni ×2 at 0.0000 0.0000 0.5000; neighbours 6 O at 2.05 Å
H ×4 at 0.2472 0.6760 0.4854; neighbours 1 O at 0.99 Å
H ×4 at 0.6688 0.6691 0.4356; neighbours 1 O at 0.99 Å
H ×4 at 0.5456 0.9071 0.4033; neighbours 1 O at 0.98 Å
H ×4 at 0.1735 0.7948 0.3599; neighbours 1 O at 0.99 Å
C ×4 at 0.7304 0.3488 0.3152; neighbours 3 O at 1.28 Å
O ×4 at 0.6703 0.8290 0.4682; neighbours 2 H at 0.98 Å, 1 Ni at 2.06 Å, 1 Li at 2.19 Å
O ×4 at 0.5889 0.3921 0.3754; neighbours 1 C at 1.29 Å, 1 Li at 2.02 Å
O ×4 at 0.1077 0.7251 0.4179; neighbours 2 H at 0.99 Å, 1 Ni at 2.05 Å
O ×4 at 0.9077 0.2010 0.3511; neighbours 1 C at 1.28 Å, 1 Li at 2.05 Å, 1 Ni at 2.05 Å
O ×4 at 0.3032 0.9547 0.2819; neighbours 1 C at 1.28 Å, 1 Li at 1.91 Å
Volume 188.0 Å³ per formula unit, formation energy −1.426 eV/atom

### LiH2CO3
Space group Pna2_1 (No. 33), 28 atoms in the conventional cell
Cell: a = 9.318 Å, b = 6.406 Å, c = 4.969 Å
Li ×4 at 0.0589 0.3948 0.2369; neighbours 4 O at 1.91–2.02 Å
H ×4 at 0.3064 0.3480 0.6373; neighbours 1 C at 1.10 Å
H ×4 at 0.3823 0.4051 0.1293; neighbours 1 O at 1.00 Å
C ×4 at 0.2095 0.3980 0.7453; neighbours 1 H at 1.10 Å, 2 O at 1.25 Å
O ×4 at 0.4733 0.3948 0.2358; neighbours 1 H at 1.00 Å, 1 Li at 2.02 Å
O ×4 at 0.2186 0.4140 0.9969; neighbours 1 C at 1.26 Å, 1 Li at 1.91 Å
O ×4 at 0.0990 0.4350 0.6096; neighbours 1 C at 1.25 Å, 2 Li at 1.91–1.94 Å
Volume 74.1 Å³ per formula unit, formation energy −1.066 eV/atom